# Crystal structures (computed, ±3 kJ/mol per atom)

CaFe2S4
Space group Fd-3m (No. 227), 56 atoms in the conventional cell, origin choice 2
Cell: a = 10.628 Å
Ca ×8 at 0.3750 0.8750 0.3750
Fe ×16 at 0.0000 0.5000 0.0000
S ×32 at 0.2326 0.7326 0.2326
Volume 150.0 Å³ per formula unit, formation energy -536 kJ/mol
Same arrangement of atoms: CaGd2O4, CoNi2O4, Zn2SnO4, BaLa2O4

CaFe2S4
Space group Imma (No. 74), 28 atoms in the conventional cell
Cell: a = 6.920 Å, b = 7.248 Å, c = 9.936 Å
Ca ×4 at 0.0000 0.0000 0.0000
Fe ×4 at 0.7500 0.7500 0.7500
Fe ×4 at 0.5000 0.0000 0.0000
S ×8 at 0.5000 0.4718 0.2308
S ×8 at 0.2863 0.2500 0.0107
Volume 124.6 Å³ per formula unit, formation energy -556 kJ/mol

CaFe2S4
Space group Imma (No. 74), 28 atoms in the conventional cell
Cell: a = 7.364 Å, b = 7.388 Å, c = 10.439 Å
Ca ×4 at 0.7500 0.2500 0.7500
Fe ×4 at 0.5000 0.2500 0.1314
Fe ×4 at 0.5000 0.0000 0.5000
S ×8 at 0.2669 0.2500 0.4898
S ×8 at 0.0000 0.0158 0.2322
Volume 142.0 Å³ per formula unit, formation energy -575 kJ/mol


# Crystal structures (±5 kJ/mol per atom)

CaFe4Sb12
Space group Im-3 (No. 204), 34 atoms in the conventional cell
Cell: a = 9.107 Å
Ca ×2 at 0.5000 0.5000 0.5000; neighbours 12 Sb at 3.39 Å, 8 Fe at 3.94 Å
Fe ×8 at 0.7500 0.7500 0.7500; neighbours 6 Sb at 2.54 Å, 2 Ca at 3.94 Å
Sb ×24 at 0.8365 0.5000 0.6600; neighbours 2 Fe at 2.54 Å, 2 Sb at 2.91–2.98 Å, 1 Ca at 3.39 Å
Volume 377.7 Å³ per formula unit, formation energy −301 kJ/mol
Same arrangement of atoms: GdFe4P12, CeOs4Sb12, ThOs4As12, NdCo4P12

---

CaFe2Si2
Space group I4/mmm (No. 139), 10 atoms in the conventional cell
Cell: a = 3.909 Å, c = 10.125 Å
Ca ×2 at 0.0000 0.0000 0.0000; neighbours 8 Si at 3.04 Å, 8 Fe at 3.20 Å, 4 Ca at 3.91 Å
Fe ×4 at 0.0000 0.5000 0.2500; neighbours 4 Si at 2.32 Å, 4 Fe at 2.76 Å, 4 Ca at 3.20 Å
Si ×4 at 0.5000 0.5000 0.1260; neighbours 4 Fe at 2.32 Å, 1 Si at 2.55 Å, 4 Ca at 3.04 Å
Volume 77.4 Å³ per formula unit, formation energy −176 kJ/mol
Same arrangement of atoms: NpRh2Ge2, DyMn2Si2, YMn2Ge2, CaCu2Ge2

---

Ca28Ga11
Space group Imm2 (No. 44), 78 atoms in the conventional cell
Cell: a = 5.290 Å, b = 61.016 Å, c = 7.464 Å
Ca ×4 at 0.0000 0.8178 0.9007; neighbours 4 Ga at 3.05–3.35 Å, 8 Ca at 3.50–3.85 Å
Ca ×4 at 0.0000 0.5598 0.3256; neighbours 3 Ga at 3.13–3.15 Å, 8 Ca at 3.52–4.20 Å
Ca ×4 at 0.0000 0.7241 0.4708; neighbours 4 Ga at 3.09–3.48 Å, 10 Ca at 3.53–4.39 Å
Ca ×4 at 0.0000 0.6371 0.4656; neighbours 4 Ga at 3.06–3.34 Å, 9 Ca at 3.51–4.35 Å
Ca ×4 at 0.5000 0.8239 0.5845; neighbours 3 Ga at 3.06–3.56 Å, 10 Ca at 3.56–4.11 Å
Ca ×4 at 0.0000 0.8530 0.2874; neighbours 3 Ga at 3.06–3.43 Å, 10 Ca at 3.60–4.17 Å
Ca ×4 at 0.0000 0.5435 0.8725; neighbours 4 Ga at 3.07–3.32 Å, 9 Ca at 3.53–4.20 Å
Ca ×2 at 0.5000 0.5000 0.9405; neighbours 4 Ga at 3.04–3.35 Å, 8 Ca at 3.51–3.78 Å
Ca ×4 at 0.0000 0.6172 0.0248; neighbours 3 Ga at 3.17–3.22 Å, 10 Ca at 3.51–4.35 Å
Ca ×4 at 0.0000 0.9172 0.3844; neighbours 3 Ga at 3.08–3.17 Å, 8 Ca at 3.53–4.14 Å
Ca ×4 at 0.5000 0.7621 0.5056; neighbours 3 Ga at 3.08–3.12 Å, 8 Ca at 3.53–4.17 Å
Ca ×4 at 0.0000 0.9036 0.9123; neighbours 3 Ga at 3.09–3.24 Å, 10 Ca at 3.52–4.17 Å
Ca ×4 at 0.0000 0.7938 0.3261; neighbours 3 Ga at 3.13–3.28 Å, 10 Ca at 3.50–4.39 Å
Ca ×2 at 0.5000 0.0000 0.7551; neighbours 1 Ga at 3.06 Å, 10 Ca at 3.54–3.90 Å
Ca ×4 at 0.0000 0.9702 0.0377; neighbours 3 Ga at 3.07–3.35 Å, 10 Ca at 3.51–4.17 Å
Ga ×4 at 0.0000 0.6802 0.6765; neighbours 9 Ca at 3.06–3.43 Å
Ga ×4 at 0.5000 0.6393 0.1919; neighbours 9 Ca at 3.05–3.56 Å
Ga ×4 at 0.0000 0.7730 0.7088; neighbours 8 Ca at 3.08–3.48 Å
Ga ×4 at 0.0000 0.9566 0.6416; neighbours 7 Ca at 3.04–3.32 Å
Ga ×4 at 0.0000 0.5908 0.6592; neighbours 8 Ca at 3.13–3.30 Å
Ga ×2 at 0.5000 0.0000 0.1646; neighbours 9 Ca at 3.06–3.35 Å
Volume 1204.7 Å³ per formula unit, formation energy −1108 kJ/mol

---

CaGa2
Space group P6_3/mmc (No. 194), 6 atoms in the conventional cell
Cell: a = 4.445 Å, c = 7.336 Å
Ca ×2 at 0.0000 0.0000 0.2500; neighbours 12 Ga at 2.98–3.35 Å, 2 Ca at 3.67 Å
Ga ×4 at 0.3333 0.6667 0.0430; neighbours 4 Ga at 2.64–3.04 Å, 6 Ca at 2.98–3.35 Å
Volume 62.8 Å³ per formula unit, formation energy −158 kJ/mol
Same arrangement of atoms: SrIn2, EuTl2, MgGa2, YbIn2